Crystal structures of LaFe8Si5 (calculated, machine-learned potential, ±9 kJ/mol)

a) I4/mcm, 182.9 Å³ per formula unit, relative energy 0.0 kJ/mol; a = 7.963 Å, c = 11.538 Å
   La: 8 Si at 3.23 Å, 16 Fe at 3.34 Å
   Fe: 5 Si at 2.37–2.61 Å, 5 to 6 Fe at 2.40–3.39 Å, 2 La at 3.34 Å
   Si: 8 Fe at 2.37–2.61 Å, 1 to 4 Si at 2.55 Å, 0 to 2 La at 3.23 Å

b) C2/m, 182.3 Å³ per formula unit, relative energy 7.0 kJ/mol; a = 11.166 Å, b = 11.651 Å, c = 7.891 Å, β = 134.7 °
   La: 14 Fe at 3.21–3.40 Å, 10 Si at 3.21–3.38 Å
   Fe: 4 to 6 Si at 2.33–2.62 Å, 5 to 8 Fe at 2.38–3.46 Å, 0 to 2 La at 3.21–3.40 Å
   Si: 6 to 8 Fe at 2.33–2.62 Å, 1 to 4 Si at 2.58–2.62 Å, 2 La at 3.21–3.38 Å